Crystal structures (computed, from a machine-learned potential, ±5 kJ/mol per atom)

LaCd2
Space group P6/mmm (No. 191), 3 atoms in the conventional cell
Cell: a = 5.055 Å, c = 3.537 Å
La ×1 at 0.0000 0.0000 0.0000; neighbours 12 Cd at 3.41 Å, 8 La at 3.54–5.06 Å
Cd ×2 at 0.3333 0.6667 0.5000; neighbours 5 Cd at 2.92–3.54 Å, 6 La at 3.41 Å
Volume 78.3 Å³ per formula unit, formation energy -113 kJ/mol
Same arrangement of atoms: ThAg2, PrAg2, ThCd2

LaCd
Space group Pm-3m (No. 221), 2 atoms in the conventional cell
Cell: a = 3.897 Å
La ×1 at 0.5000 0.5000 0.5000; neighbours 8 Cd at 3.37 Å, 6 La at 3.90 Å
Cd ×1 at 0.0000 0.0000 0.0000; neighbours 8 La at 3.37 Å
Volume 59.2 Å³ per formula unit, formation energy -66 kJ/mol
Same arrangement of atoms: OsSi, ZrZn, MgAc, EuTe

LaCd3
Space group Fm-3m (No. 225), 16 atoms in the conventional cell
Cell: a = 7.297 Å
La ×4 at 0.5000 0.5000 0.0000; neighbours 14 Cd at 3.16–3.65 Å, 12 La at 5.16 Å
Cd ×8 at 0.7500 0.7500 0.2500; neighbours 4 Cd at 3.16 Å, 4 La at 3.16 Å
Cd ×4 at 0.5000 0.5000 0.5000; neighbours 8 Cd at 3.16 Å, 6 La at 3.65 Å
Volume 97.1 Å³ per formula unit, formation energy -131 kJ/mol

LiLa2Cd
Space group Fm-3m (No. 225), 16 atoms in the conventional cell
Cell: a = 7.774 Å
Li ×4 at 0.5000 0.5000 0.0000; neighbours 8 La at 3.37 Å
La ×8 at 0.2500 0.2500 0.7500; neighbours 4 Li at 3.37 Å, 4 Cd at 3.37 Å, 6 La at 3.89 Å
Cd ×4 at 0.5000 0.0000 0.0000; neighbours 8 La at 3.37 Å
Volume 117.5 Å³ per formula unit, formation energy -50 kJ/mol
Same arrangement of atoms: LiYb2Ir, Pm2PtAu, Ce2CdHg, Er2PdAu

MgLaCd2
Space group Fm-3m (No. 225), 16 atoms in the conventional cell
Cell: a = 7.370 Å
La ×4 at 0.0000 0.0000 0.0000; neighbours 8 Cd at 3.19 Å, 6 Mg at 3.68 Å
Mg ×4 at 0.5000 0.5000 0.5000; neighbours 8 Cd at 3.19 Å, 6 La at 3.68 Å
Cd ×8 at 0.7500 0.2500 0.7500; neighbours 4 La at 3.19 Å, 4 Mg at 3.19 Å
Volume 100.1 Å³ per formula unit, formation energy -134 kJ/mol
Same arrangement of atoms: EuAu2Tl, NdSmZn2

Mg6LaCd
Space group Pm (No. 6), 8 atoms in the conventional cell
Cell: a = 6.410 Å, b = 4.976 Å, c = 6.568 Å, β = 108.20 °
La ×1 at 0.8669 0.5000 0.5997; neighbours 12 Mg at 3.20–4.11 Å, 2 Cd at 3.31 Å, 2 La at 4.98 Å
Mg ×1 at 0.3364 0.5000 0.1927; neighbours 2 Cd at 3.00 Å, 8 Mg at 3.10–3.37 Å, 2 La at 3.61–4.11 Å
Mg ×1 at 0.8208 0.5000 0.0924; neighbours 7 Mg at 3.06–3.44 Å, 2 La at 3.25–3.34 Å, 2 Cd at 3.28 Å
Mg ×1 at 0.3891 0.5000 0.7104; neighbours 9 Mg at 2.98–3.31 Å, 2 La at 3.20–3.36 Å
Mg ×1 at 0.1766 0.0000 0.9033; neighbours 8 Mg at 3.10–3.31 Å, 1 Cd at 3.13 Å, 2 La at 3.41 Å
Mg ×1 at 0.6583 0.0000 0.8162; neighbours 6 Mg at 2.98–3.31 Å, 2 Cd at 3.22–3.38 Å, 2 La at 3.34 Å
Mg ×1 at 0.1406 0.0000 0.3954; neighbours 2 Cd at 3.24–3.30 Å, 8 Mg at 3.25–3.44 Å, 2 La at 3.54 Å
Cd ×1 at 0.6113 0.0000 0.2898; neighbours 9 Mg at 3.00–3.38 Å, 2 La at 3.31 Å
Volume 199.0 Å³ per formula unit, formation energy -50 kJ/mol

Mg2LaCd
Space group Fm-3m (No. 225), 16 atoms in the conventional cell
Cell: a = 7.319 Å
La ×4 at 0.0000 0.0000 0.5000; neighbours 8 Mg at 3.17 Å, 6 Cd at 3.66 Å
Mg ×8 at 0.7500 0.7500 0.7500; neighbours 4 Cd at 3.17 Å, 4 La at 3.17 Å
Cd ×4 at 0.0000 0.5000 0.5000; neighbours 8 Mg at 3.17 Å, 6 La at 3.66 Å
Volume 98.0 Å³ per formula unit, formation energy -78 kJ/mol
Same arrangement of atoms: Mg2CeTm, Mg2PrDy, NaSmAu2, Li2YbTl

Mg14LaCd
Space group Amm2 (No. 38), 32 atoms in the conventional cell
Cell: a = 10.308 Å, b = 6.466 Å, c = 11.476 Å
La ×2 at 0.5000 0.5000 0.6775; neighbours 10 Mg at 3.24–3.31 Å, 2 Cd at 3.24 Å
Mg ×2 at 0.0000 0.5000 0.6669; neighbours 12 Mg at 3.14–3.30 Å
Mg ×2 at 0.0000 0.0000 0.6669; neighbours 12 Mg at 3.15–3.33 Å
Mg ×4 at 0.5000 0.7591 0.4288; neighbours 2 Cd at 3.03–3.56 Å, 8 Mg at 3.11–3.35 Å, 2 La at 3.28–3.31 Å
Mg ×4 at 0.0000 0.7437 0.4153; neighbours 12 Mg at 3.11–3.33 Å
Mg ×8 at 0.2440 0.7498 0.5806; neighbours 10 Mg at 3.15–3.34 Å, 1 Cd at 3.21 Å, 1 La at 3.29 Å
Mg ×4 at 0.2397 0.0000 0.3356; neighbours 11 Mg at 3.11–3.34 Å, 1 La at 3.24 Å
Mg ×4 at 0.2669 0.5000 0.3265; neighbours 1 Cd at 3.11 Å, 11 Mg at 3.16–3.34 Å
Cd ×2 at 0.5000 0.0000 0.6551; neighbours 10 Mg at 3.03–3.56 Å, 2 La at 3.24 Å
Volume 382.5 Å³ per formula unit, formation energy -15 kJ/mol